## Relaxed crystal structure (computed, ±0.03 eV per atom)

Nb2SiP2O12
Space group Cc (No. 9), 204 atoms in the conventional cell
Cell: a = 15.095 Å, b = 8.715 Å, c = 22.163 Å, β = 90.02 °
Nb ×4 at 0.4968 0.5003 0.6399
Nb ×4 at 0.4975 0.5022 0.3602
Nb ×4 at 0.1653 0.4973 0.3067
Nb ×4 at 0.1655 0.5047 0.0268
Nb ×4 at 0.8335 0.5070 0.9731
Nb ×4 at 0.8330 0.4978 0.6934
Si ×4 at 0.3589 0.3600 0.7499
Si ×4 at 0.0259 0.3576 0.4163
Si ×4 at 0.8321 0.7826 0.0837
P ×4 at 0.0017 0.2812 0.7488
P ×4 at 0.6408 0.3637 0.7513
P ×4 at 0.1650 0.7777 0.4164
P ×4 at 0.3057 0.3561 0.4173
P ×4 at 0.6933 0.3617 0.0842
P ×4 at 0.9730 0.3601 0.0823
O ×4 at 0.0168 0.1859 0.6924
O ×4 at 0.4056 0.4368 0.6917
O ×4 at 0.0847 0.8915 0.6958
O ×4 at 0.9872 0.8168 0.3041
O ×4 at 0.6004 0.5665 0.3078
O ×4 at 0.9201 0.1073 0.3083
O ×4 at 0.1826 0.6799 0.3608
O ×4 at 0.0706 0.4304 0.3573
O ×4 at 0.2495 0.3868 0.3617
O ×4 at 0.1530 0.3205 0.9724
O ×4 at 0.2665 0.5690 0.9732
O ×4 at 0.0863 0.6109 0.9745
O ×4 at 0.8463 0.6750 0.0251
O ×4 at 0.7357 0.4295 0.0285
O ×4 at 0.9168 0.3828 0.0262
O ×4 at 0.8184 0.3228 0.6422
O ×4 at 0.9306 0.5685 0.6376
O ×4 at 0.7500 0.6146 0.6402
O ×4 at 0.9207 0.1135 0.5910
O ×4 at 0.9870 0.8125 0.5919
O ×4 at 0.6024 0.5660 0.5931
O ×4 at 0.0823 0.8750 0.4073
O ×4 at 0.0149 0.1734 0.4091
O ×4 at 0.3992 0.4216 0.4079
O ×4 at 0.0833 0.6156 0.2573
O ×4 at 0.1528 0.3100 0.2589
O ×4 at 0.2631 0.5636 0.2601
O ×4 at 0.2477 0.3919 0.0737
O ×4 at 0.1819 0.6875 0.0759
O ×4 at 0.0648 0.4326 0.0743
O ×4 at 0.7445 0.6142 0.9250
O ×4 at 0.8133 0.3166 0.9260
O ×4 at 0.9287 0.5662 0.9249
O ×4 at 0.9208 0.3857 0.7408
O ×4 at 0.8502 0.6780 0.7396
O ×4 at 0.7333 0.4344 0.7432
Volume 243.0 Å³ per formula unit, formation energy -47.13 eV per formula unit

## Crystal structures of NbCoSn (±7 meV/atom)

1) F-43m, 59.7 Å³ per formula unit, energy above the lowest 890 meV/atom; a = 6.203 Å
   Nb (0.000, 0.000, 0.500): 4 Co at 2.69 Å, 4 Sn at 2.69 Å
   Co (0.250, 0.750, 0.750): 4 Nb at 2.69 Å, 6 Sn at 3.10 Å
   Sn (0.750, 0.250, 0.250): 4 Nb at 2.69 Å, 6 Co at 3.10 Å
2) F-43m, 58.5 Å³ per formula unit, energy above the lowest 978 meV/atom; a = 6.162 Å
   Nb (0.500, 0.500, 0.500): 4 Sn at 2.67 Å, 6 Co at 3.08 Å
   Co (0.000, 0.000, 0.000): 4 Sn at 2.67 Å, 6 Nb at 3.08 Å
   Sn (0.250, 0.750, 0.250): 4 Co at 2.67 Å, 4 Nb at 2.67 Å
3) F-43m, 51.9 Å³ per formula unit, energy above the lowest 0 meV/atom; a = 5.921 Å
   Nb (0.250, 0.750, 0.750): 4 Co at 2.56 Å, 6 Sn at 2.96 Å
   Co (0.000, 0.000, 0.000): 4 Sn at 2.56 Å, 4 Nb at 2.56 Å
   Sn (0.750, 0.250, 0.250): 4 Co at 2.56 Å, 6 Nb at 2.96 Å